# Relaxed crystal structures (calculated, from a machine-learned potential, ±0.05 eV/atom)

### LiAl3
Space group I4/mmm (No. 139), 8 atoms in the conventional cell
Cell: a = 4.010 Å, c = 8.056 Å
Li ×2 at 0.5000 0.5000 0.5000; neighbours 12 Al at 2.84 Å
Al ×4 at 0.5000 0.0000 0.7500; neighbours 8 Al at 2.84 Å, 4 Li at 2.84 Å
Al ×2 at 0.5000 0.5000 0.0000; neighbours 4 Li at 2.84 Å, 8 Al at 2.84 Å
Volume 64.8 Å³ per formula unit, formation energy −0.081 eV/atom

### ZnCoFe2O7
Space group P2_1/c (No. 14), 88 atoms in the conventional cell
Cell: a = 6.674 Å, b = 13.159 Å, c = 10.854 Å, β = 104.36 °
Zn ×4 at 0.4335 0.4792 0.1655; neighbours 5 O at 2.03–2.29 Å
Zn ×4 at 0.1801 0.8766 0.0742; neighbours 5 O at 1.99–2.19 Å
Fe ×4 at 0.6461 0.8867 0.0038; neighbours 4 O at 1.67–1.87 Å
Fe ×4 at 0.0949 0.9959 0.3299; neighbours 5 O at 1.79–2.00 Å
Fe ×4 at 0.0260 0.6957 0.2390; neighbours 5 O at 1.71–1.99 Å
Fe ×4 at 0.6296 0.1782 0.5067; neighbours 5 O at 1.78–1.99 Å
Co ×4 at 0.8597 0.6946 0.9277; neighbours 6 O at 1.82–1.94 Å
Co ×4 at 0.5172 0.7717 0.7425; neighbours 6 O at 1.79–1.99 Å
O ×4 at 0.7237 0.0074 0.0175; neighbours 1 Fe at 1.67 Å, 1 Zn at 2.01 Å
O ×4 at 0.4803 0.8069 0.0819; neighbours 2 Fe at 1.87–1.99 Å, 1 Co at 1.99 Å, 1 Zn at 2.19 Å
O ×4 at 0.4983 0.8719 0.8521; neighbours 1 Fe at 1.71 Å, 1 Co at 1.80 Å
O ×4 at 0.8729 0.2627 0.0925; neighbours 2 Fe at 1.83–1.99 Å, 1 Co at 1.93 Å
O ×4 at 0.4759 0.3779 0.8652; neighbours 1 Fe at 1.78 Å, 1 Co at 1.83 Å, 1 Zn at 2.03 Å
O ×4 at 0.4376 0.3258 0.1160; neighbours 2 Co at 1.94–1.97 Å, 1 Fe at 1.95 Å, 1 Zn at 2.09 Å
O ×4 at 0.1433 0.4294 0.1574; neighbours 1 Fe at 1.85 Å, 1 Co at 1.87 Å, 1 Zn at 2.03 Å
O ×4 at 0.7367 0.4555 0.2652; neighbours 1 Fe at 1.79 Å, 2 Zn at 1.99–2.07 Å
O ×4 at 0.7291 0.4519 0.0274; neighbours 2 Fe at 1.79–1.83 Å, 1 Zn at 2.29 Å
O ×4 at 0.0612 0.9238 0.8033; neighbours 2 Fe at 1.71–1.88 Å
O ×4 at 0.7918 0.7558 0.7723; neighbours 2 Co at 1.79–1.82 Å, 1 Fe at 1.81 Å
O ×4 at 0.8779 0.6781 0.5184; neighbours 1 Fe at 1.74 Å, 1 Co at 1.93 Å, 1 Zn at 2.08 Å
O ×4 at 0.2337 0.7579 0.6858; neighbours 1 Fe at 1.74 Å, 1 Co at 1.85 Å, 1 Zn at 2.13 Å
O ×4 at 0.9115 0.8672 0.5904; neighbours 2 Fe at 1.81–2.00 Å, 1 Co at 1.90 Å
Volume 115.4 Å³ per formula unit, formation energy −1.121 eV/atom